Mixtures of solids and their lowest-energy products at 0 K (computed)

NbF5 + ScF3: no products of lower energy found

WTe2 + ZrTe2: no products of lower energy found

HgBr2 + KBr: no products of lower energy found

2 PdS + W → 2 Pd + WS2
Formation energies (kcal/mol): PdS −20.3; W 0.0; Pd 0.0; WS2 −62.0.
ΔE = 2×(0.0) + 1×(−62.0) − 2×(−20.3) − 1×(0.0) ≈ −21 ± 4 kcal/mol


WO3 + HfO2: no products of lower energy found
OsBr4 + PaBr5: no products of lower energy found
MoCl6 + NiCl2: no products of lower energy found


PbBr2 + CaBr2: no products of lower energy found
18 Ga2O3 + 9 BaO ⟶ 4 Ba2Ga6O11 + BaGa12O19   -1129 ± 60 kJ/mol
Hg2I2 + TmI3: no products of lower energy found
TaCl5 + CoCl2: no products of lower energy found
CeBr3 + 3 Na ⟶ Ce + 3 NaBr   -200 ± 13 kJ/mol
Bi2S3 + CdS: no products of lower energy found


ErN + EuN: no products of lower energy found
CO2 + 3 Ce2O3 = C + Ce5O9 + CeO2   -378 ± 30 kJ/mol